KQV4O12, Q = Nd, Sm, Eu and Gd, space group Cm (No. 8) (calculated, from a machine-learned potential, ±0.03 eV/atom)

compound: KNdV4O12, KSmV4O12, KEuV4O12, KGdV4O12
a (Å): 10.256, 10.191, 10.163, 10.116
b (Å): 6.504, 6.521, 6.530, 6.534
c (Å): 7.671, 7.625, 7.617, 7.601
β (°): 91.6, 91.7, 91.7, 91.7
volume per formula unit (Å³): 255.7, 253.3, 252.7, 251.1
energy of formation (eV/atom): -2.568, -2.566, -2.513, -2.566

Crystal structures (±5 kJ/mol per atom)

KV3P4O16
Space group P2_1 (No. 4), 48 atoms in the conventional cell
Cell: a = 5.185 Å, b = 12.594 Å, c = 9.446 Å, β = 94.34 °
K ×2 at 0.0107 0.4951 0.9956; neighbours 10 O at 2.83–3.45 Å
V ×2 at 0.1091 0.3889 0.4065; neighbours 6 O at 1.63–2.25 Å
V ×2 at 0.9045 0.5940 0.5880; neighbours 6 O at 1.92–2.09 Å
V ×2 at 0.5064 0.2518 0.9033; neighbours 5 O at 1.59–1.98 Å
P ×2 at 0.3553 0.6349 0.3782; neighbours 4 O at 1.50–1.58 Å
P ×2 at 0.6544 0.3646 0.6205; neighbours 4 O at 1.49–1.58 Å
P ×2 at 0.5749 0.3684 0.2084; neighbours 4 O at 1.50–1.59 Å
P ×2 at 0.4351 0.6355 0.7906; neighbours 4 O at 1.51–1.58 Å
O ×2 at 0.2820 0.7491 0.4328; neighbours 2 P at 1.58 Å
O ×2 at 0.3599 0.6405 0.2192; neighbours 1 P at 1.51 Å, 1 V at 1.98 Å, 1 K at 3.24 Å
O ×2 at 0.6510 0.3603 0.7799; neighbours 1 P at 1.51 Å, 1 V at 1.98 Å, 1 K at 3.15 Å
O ×2 at 0.2003 0.2555 0.8772; neighbours 1 V at 1.59 Å, 1 K at 3.39 Å
O ×2 at 0.5871 0.2519 0.2726; neighbours 2 P at 1.58 Å
O ×2 at 0.3158 0.4128 0.2433; neighbours 1 P at 1.51 Å, 1 V at 1.97 Å, 1 K at 2.91 Å
O ×2 at 0.6921 0.5921 0.7517; neighbours 1 P at 1.51 Å, 1 V at 1.97 Å, 1 K at 2.99 Å
O ×2 at 0.4059 0.3997 0.5455; neighbours 1 P at 1.49 Å, 1 V at 1.95 Å
O ×2 at 0.6102 0.6054 0.4528; neighbours 1 P at 1.50 Å, 1 V at 1.92 Å
O ×2 at 0.1330 0.5669 0.4269; neighbours 1 P at 1.53 Å, 2 V at 2.03–2.25 Å
O ×2 at 0.8861 0.4289 0.5733; neighbours 1 P at 1.54 Å, 2 V at 2.09 Å
O ×2 at 0.5911 0.3613 0.0489; neighbours 1 P at 1.52 Å, 1 V at 1.97 Å, 2 K at 2.83–3.45 Å
O ×2 at 0.4215 0.6412 0.9500; neighbours 1 P at 1.51 Å, 1 V at 1.98 Å, 1 K at 2.87 Å
O ×2 at 0.8060 0.4263 0.2758; neighbours 1 P at 1.50 Å, 1 V at 1.98 Å, 1 K at 3.05 Å
O ×2 at 0.2052 0.5758 0.7235; neighbours 1 P at 1.51 Å, 1 V at 1.95 Å, 1 K at 3.01 Å
O ×2 at 0.0894 0.2599 0.4016; neighbours 2 V at 1.63–2.09 Å
Volume 307.5 Å³ per formula unit, formation energy -5955 kJ/mol

NdTe2
Space group P4/nmm (No. 129), 6 atoms in the conventional cell, origin choice 2
Cell: a = 4.437 Å, c = 8.969 Å
Nd ×2 at 0.7500 0.7500 0.7270; neighbours 9 Te at 3.22–3.30 Å, 4 Nd at 4.44 Å
Te ×2 at 0.7500 0.7500 0.3678; neighbours 5 Nd at 3.22–3.25 Å
Te ×2 at 0.2500 0.7500 0.0000; neighbours 4 Te at 3.14 Å, 4 Nd at 3.30 Å
Volume 88.3 Å³ per formula unit, formation energy -432 kJ/mol
Same arrangement of atoms: GdTe2, PuTe2, PrTe2, ErTe2

Na7Mg2In2P5SO24
Space group P1 (No. 1), 123 atoms in the conventional cell
Cell: a = 8.930 Å, b = 8.935 Å, c = 21.492 Å, α = 89.86 °, β = 89.95 °, γ = 60.04 °
Na: neighbours 6 to 10 O at 2.31–3.04 Å
Mg: neighbours 6 O at 2.00–2.21 Å
In: neighbours 6 O at 2.03–2.32 Å
P: neighbours 4 O at 1.51–1.57 Å
S: neighbours 4 O at 1.45–1.49 Å
O: neighbours 0 to 1 S at 1.45–1.49 Å, 0 to 1 In at 2.03–2.32 Å, 1 to 3 Na at 2.31–3.04 Å, 0 to 1 P at 1.51–1.57 Å, 0 to 1 Mg at 2.00–2.21 Å
Volume 495.2 Å³ per formula unit, formation energy -9905 kJ/mol

CoSe
Space group P4/nmm (No. 129), 4 atoms in the conventional cell, origin choice 2
Cell: a = 3.668 Å, c = 5.315 Å
Co ×2 at 0.7500 0.2500 0.0000; neighbours 4 Se at 2.33 Å, 4 Co at 2.59 Å
Se ×2 at 0.2500 0.2500 0.7305; neighbours 4 Co at 2.33 Å
Volume 35.8 Å³ per formula unit, formation energy -59 kJ/mol
Same arrangement of atoms: FeS, CoS

FeIr3
Space group P6_3/mmc (No. 194), 8 atoms in the conventional cell
Cell: a = 5.386 Å, c = 4.312 Å
Fe ×2 at 0.6667 0.3333 0.2500; neighbours 12 Ir at 2.65–2.69 Å
Ir ×6 at 0.3371 0.1685 0.7500; neighbours 4 Fe at 2.65–2.69 Å, 8 Ir at 2.66–2.72 Å
Volume 54.2 Å³ per formula unit, formation energy -18 kJ/mol
Same arrangement of atoms: CdIn3, AgPb3, TbEu3, DyY3

K2Cd2S3O12
Space group P2_13 (No. 198), 76 atoms in the conventional cell
Cell: a = 10.233 Å
K ×4 at 0.6897 0.1897 0.3103; neighbours 12 O at 2.79–3.38 Å
K ×4 at 0.9481 0.5519 0.4481; neighbours 9 O at 2.77–3.26 Å
Cd ×4 at 0.3253 0.3253 0.3253; neighbours 6 O at 2.26 Å
Cd ×4 at 0.4184 0.0816 0.9184; neighbours 6 O at 2.26 Å
S ×12 at 0.2697 0.6250 0.5094; neighbours 4 O at 1.46 Å
O ×12 at 0.5862 0.7629 0.9815; neighbours 1 S at 1.47 Å, 1 Cd at 2.27 Å, 2 K at 2.93–3.26 Å
O ×12 at 0.0732 0.8591 0.7588; neighbours 1 S at 1.48 Å, 1 Cd at 2.26 Å, 1 K at 2.79 Å
O ×12 at 0.6718 0.7773 0.5275; neighbours 1 S at 1.46 Å, 1 Cd at 2.27 Å, 2 K at 2.89–3.24 Å
O ×12 at 0.0988 0.3151 0.0071; neighbours 1 S at 1.48 Å, 1 Cd at 2.26 Å, 2 K at 2.77–3.38 Å
Volume 267.9 Å³ per formula unit, formation energy -3351 kJ/mol

Crystal structure (±0.03 eV/atom)

K3V3O8
Space group P-3m1 (No. 164), 14 atoms in the conventional cell
Cell: a = 5.620 Å, c = 7.333 Å
K ×1 at 0.0000 0.0000 0.5000
K ×2 at 0.3333 0.6667 0.8193
V ×1 at 0.0000 0.0000 0.0000
V ×2 at 0.3333 0.6667 0.2450
O ×2 at 0.3333 0.6667 0.4696
O ×6 at 0.8339 0.1661 0.8383
Volume 200.6 Å³ per formula unit, formation energy -2.463 eV/atom

Polymorphs of KMg14V (±2 kcal/mol)

1) Amm2, 379.0 Å³ per formula unit, energy above the lowest 6.1 kcal/mol; a = 10.418 Å, b = 6.501 Å, c = 11.192 Å
   K: 10 Mg at 3.21–3.31 Å, 2 V at 3.26 Å
   Mg: 8 to 12 Mg at 3.08–3.37 Å, 0 to 2 V at 3.09–3.38 Å, 0 to 2 K at 3.21–3.31 Å
   V: 10 Mg at 3.09–3.38 Å, 2 K at 3.26 Å
2) P-6m2, 378.5 Å³ per formula unit, energy above the lowest 0.0 kcal/mol; a = 6.488 Å, c = 10.383 Å
   K: 12 Mg at 3.24–3.36 Å
   Mg: 10 to 12 Mg at 3.05–3.35 Å, 0 to 2 V at 3.04–3.24 Å, 0 to 2 K at 3.24–3.36 Å
   V: 12 Mg at 3.04–3.24 Å

Polymorphs of K3V (±3 kJ/mol)

a) Fm-3m, 192.7 Å³ per formula unit, relative energy 0.0 kJ/mol; a = 9.170 Å
   K (0.250, 0.250, 0.250): 10 K at 3.97–4.58 Å, 4 V at 3.97 Å
   K (0.500, 0.000, 0.000): 8 K at 3.97 Å
   V (0.000, 0.000, 0.000): 8 K at 3.97 Å
b) I4/mmm, 193.3 Å³ per formula unit, relative energy 0.7 kJ/mol; a = 6.013 Å, c = 10.694 Å
   K (0.500, 0.000, 0.750): 4 V at 4.02 Å, 8 K at 4.02–4.25 Å
   K (0.000, 0.000, 0.500): 8 K at 4.02 Å, 4 V at 4.25 Å
   V (0.000, 0.000, 0.000): 12 K at 4.02–4.25 Å

Polymorphs of K2VOF4 (±1.2 kcal/mol)

A) Pna2_1, 116.6 Å³ per formula unit, relative energy 0.0 kcal/mol
   K: 8 F at 2.65–3.00 Å, 2 O at 2.81–2.89 Å
   K: 8 F at 2.60–2.95 Å, 2 O at 2.84–3.01 Å
   V: 1 O at 1.61 Å, 5 F at 1.90–2.21 Å
   O: 1 V at 1.61 Å, 4 K at 2.81–3.01 Å
   F: 1 V at 1.94 Å, 4 K at 2.60–2.90 Å
   F: 2 V at 1.97–2.21 Å, 4 K at 2.84–2.98 Å
   F: 1 V at 1.90 Å, 4 K at 2.65–2.93 Å
   F: 1 V at 1.90 Å, 4 K at 2.69–3.00 Å

B) P2_12_12_1, 116.6 Å³ per formula unit, relative energy 0.0 kcal/mol
   K: 8 F at 2.60–3.00 Å, 2 O at 2.87–2.91 Å
   K: 8 F at 2.65–3.14 Å, 2 O at 2.78–2.93 Å
   V: 1 O at 1.61 Å, 5 F at 1.90–2.21 Å
   O: 1 V at 1.61 Å, 4 K at 2.78–2.93 Å
   F: 1 V at 1.94 Å, 4 K at 2.60–2.90 Å
   F: 2 V at 1.97–2.21 Å, 4 K at 2.81–3.14 Å
   F: 1 V at 1.90 Å, 4 K at 2.65–2.93 Å
   F: 1 V at 1.90 Å, 4 K at 2.69–2.98 Å